## Crystal structures (computed, from a machine-learned potential, ±5 kJ/mol per atom)

### CaV2H8P2O14
Space group P1 (No. 1), 27 atoms in the conventional cell
Cell: a = 6.327 Å, b = 6.332 Å, c = 6.544 Å, α = 85.93 °, β = 73.08 °, γ = 89.83 °
Ca ×1 at 0.4658 0.5311 0.8517; neighbours 8 O at 2.38–3.10 Å
V ×1 at 0.5037 0.8342 0.2955; neighbours 6 O at 1.60–2.36 Å
V ×1 at 0.9349 0.3240 0.4795; neighbours 6 O at 1.59–2.37 Å
P ×1 at 0.4669 0.3328 0.3780; neighbours 4 O at 1.53–1.54 Å
P ×1 at 0.9681 0.8334 0.3919; neighbours 4 O at 1.53 Å
H ×1 at 0.4786 0.9754 0.9014; neighbours 1 O at 0.99 Å
H ×1 at 0.7206 0.9157 0.7995; neighbours 1 O at 0.98 Å
H ×1 at 0.9082 0.4161 0.9017; neighbours 1 O at 0.98 Å
H ×1 at 0.7406 0.2273 0.9824; neighbours 1 O at 0.98 Å
H ×1 at 0.2491 0.1812 0.7714; neighbours 1 O at 0.98 Å
H ×1 at 0.1895 0.1439 0.0235; neighbours 1 O at 0.97 Å
H ×1 at 0.0618 0.6841 0.7584; neighbours 1 O at 0.97 Å
H ×1 at 0.0001 0.7109 0.0083; neighbours 1 O at 0.98 Å
O ×1 at 0.4430 0.7910 0.5503; neighbours 1 V at 1.60 Å, 1 Ca at 2.51 Å
O ×1 at 0.0069 0.3346 0.2251; neighbours 1 V at 1.59 Å
O ×1 at 0.6088 0.3591 0.5296; neighbours 1 P at 1.54 Å, 1 V at 2.01 Å, 1 Ca at 2.38 Å
O ×1 at 0.5415 0.1458 0.2410; neighbours 1 P at 1.53 Å, 1 V at 1.98 Å
O ×1 at 0.2308 0.3018 0.5278; neighbours 1 P at 1.53 Å, 1 V at 1.99 Å
O ×1 at 0.4884 0.5295 0.2194; neighbours 1 P at 1.54 Å, 1 V at 2.04 Å, 1 Ca at 2.45 Å
O ×1 at 0.2074 0.8650 0.2540; neighbours 1 P at 1.53 Å, 1 V at 1.98 Å
O ×1 at 0.8934 0.0117 0.5442; neighbours 1 P at 1.54 Å, 1 V at 1.99 Å
O ×1 at 0.8324 0.8230 0.2318; neighbours 1 P at 1.54 Å, 1 V at 2.00 Å
O ×1 at 0.9340 0.6303 0.5428; neighbours 1 P at 1.54 Å, 1 V at 2.01 Å, 1 Ca at 3.10 Å
O ×1 at 0.5897 0.8702 0.9185; neighbours 2 H at 0.98 Å, 1 V at 2.36 Å, 1 Ca at 2.40 Å
O ×1 at 0.8058 0.3260 0.8578; neighbours 2 H at 0.98 Å, 1 V at 2.37 Å, 1 Ca at 2.52 Å
O ×1 at 0.3096 0.1730 0.8935; neighbours 2 H at 0.97 Å, 1 Ca at 2.44 Å
O ×1 at 0.0922 0.6333 0.8906; neighbours 2 H at 0.97 Å, 1 Ca at 2.39 Å
Volume 250.1 Å³ per formula unit, formation energy −5344 kJ/mol

### Rb2CuNbS4
Space group Fddd (No. 70), 64 atoms in the conventional cell, origin choice 2
Cell: a = 5.557 Å, b = 13.348 Å, c = 23.480 Å
Rb ×16 at 0.3750 0.8750 0.5533; neighbours 8 S at 3.42–3.59 Å
Nb ×8 at 0.1250 0.6250 0.6250; neighbours 4 S at 2.29 Å, 2 Cu at 2.78 Å
Cu ×8 at 0.6250 0.6250 0.6250; neighbours 4 S at 2.33 Å, 2 Nb at 2.78 Å
S ×32 at 0.1177 0.9739 0.8201; neighbours 1 Nb at 2.29 Å, 1 Cu at 2.33 Å, 4 Rb at 3.42–3.59 Å
Volume 217.7 Å³ per formula unit, formation energy −933 kJ/mol

### CoH8Cl2O4
Space group Pc (No. 7), 60 atoms in the conventional cell
Cell: a = 5.983 Å, b = 9.257 Å, c = 11.507 Å, β = 111.10 °
Co ×2 at 0.7531 0.4204 0.2651; neighbours 4 O at 2.06–2.13 Å, 2 Cl at 2.40–2.43 Å
Co ×2 at 0.2454 0.9233 0.2301; neighbours 4 O at 2.08–2.13 Å, 2 Cl at 2.40 Å
H ×2 at 0.5291 0.4541 0.4227; neighbours 1 O at 0.98 Å
H ×2 at 0.4720 0.9487 0.0706; neighbours 1 O at 0.98 Å
H ×2 at 0.3263 0.4458 0.2922; neighbours 1 O at 0.98 Å
H ×2 at 0.6728 0.9442 0.2019; neighbours 1 O at 0.98 Å
H ×2 at 0.0785 0.2649 0.2170; neighbours 1 O at 0.97 Å
H ×2 at 0.9569 0.7695 0.3166; neighbours 1 O at 0.98 Å
H ×2 at 0.9985 0.3817 0.1140; neighbours 1 O at 0.98 Å
H ×2 at 0.0039 0.9172 0.3808; neighbours 1 O at 0.98 Å
H ×2 at 0.6922 0.1859 0.3796; neighbours 1 O at 0.98 Å
H ×2 at 0.2864 0.6765 0.1102; neighbours 1 O at 0.97 Å
H ×2 at 0.9654 0.2194 0.4400; neighbours 1 O at 0.97 Å
H ×2 at 0.0272 0.6735 0.1173; neighbours 1 O at 0.97 Å
H ×2 at 0.3719 0.3194 0.0607; neighbours 1 O at 0.97 Å
H ×2 at 0.6260 0.8262 0.4309; neighbours 1 O at 0.97 Å
H ×2 at 0.5013 0.1840 0.1395; neighbours 1 O at 0.97 Å
H ×2 at 0.5031 0.6873 0.3551; neighbours 1 O at 0.97 Å
Cl ×2 at 0.6556 0.6137 0.1160; neighbours 1 Co at 2.40 Å
Cl ×2 at 0.3555 0.1173 0.3778; neighbours 1 Co at 2.40 Å
Cl ×2 at 0.0285 0.5642 0.4328; neighbours 1 Co at 2.43 Å
Cl ×2 at 0.9688 0.0609 0.0632; neighbours 1 Co at 2.40 Å
O ×2 at 0.4873 0.4841 0.3359; neighbours 2 H at 0.98 Å, 1 Co at 2.11 Å
O ×2 at 0.5110 0.9802 0.1568; neighbours 2 H at 0.98 Å, 1 Co at 2.12 Å
O ×2 at 0.0382 0.3670 0.2032; neighbours 2 H at 0.97 Å, 1 Co at 2.13 Å
O ×2 at 0.9707 0.8717 0.2997; neighbours 2 H at 0.98 Å, 1 Co at 2.13 Å
O ×2 at 0.8274 0.2289 0.3635; neighbours 2 H at 0.97 Å, 1 Co at 2.06 Å
O ×2 at 0.1562 0.7361 0.1152; neighbours 2 H at 0.97 Å, 1 Co at 2.13 Å
O ×2 at 0.5104 0.2881 0.1304; neighbours 2 H at 0.97 Å, 1 Co at 2.10 Å
O ×2 at 0.4875 0.7910 0.3629; neighbours 2 H at 0.97 Å, 1 Co at 2.08 Å
Volume 148.7 Å³ per formula unit, formation energy −1638 kJ/mol

### Cd3As2
Space group Pn-3m (No. 224), 10 atoms in the conventional cell, origin choice 2
Cell: a = 6.320 Å
Cd ×6 at 0.2500 0.7500 0.2500; neighbours 4 As at 2.74 Å, 4 Cd at 3.16 Å
As ×4 at 0.0000 0.5000 0.5000; neighbours 6 Cd at 2.74 Å
Volume 126.2 Å³ per formula unit, formation energy 29 kJ/mol
Same arrangement of atoms: Zn3P2, Mg3As2

### KVUIO10
Space group Pba2 (No. 32), 56 atoms in the conventional cell
Cell: a = 9.901 Å, b = 16.652 Å, c = 4.974 Å
K ×4 at 0.7479 0.3937 0.6859; neighbours 12 O at 2.73–3.42 Å
U ×4 at 0.0724 0.2697 0.2528; neighbours 6 O at 1.78–2.36 Å
V ×4 at 0.8538 0.0534 0.2516; neighbours 6 O at 1.59–2.37 Å
I ×4 at 0.8415 0.1630 0.7617; neighbours 6 O at 1.83–1.93 Å
O ×4 at 0.7328 0.1413 0.0675; neighbours 1 I at 1.90 Å, 1 V at 2.10 Å, 1 U at 2.36 Å
O ×4 at 0.7633 0.0736 0.5711; neighbours 1 V at 1.86 Å, 1 I at 1.93 Å, 1 K at 3.05 Å
O ×2 at 0.0000 0.0000 0.3635; neighbours 2 V at 1.79 Å, 2 K at 3.42 Å
O ×4 at 0.9245 0.2508 0.9109; neighbours 1 I at 1.83 Å, 1 U at 2.27 Å, 1 K at 3.16 Å
O ×4 at 0.7075 0.2272 0.6262; neighbours 1 I at 1.83 Å, 1 U at 2.29 Å, 1 K at 2.82 Å
O ×4 at 0.9529 0.1670 0.4616; neighbours 1 I at 1.86 Å, 1 U at 2.32 Å, 1 V at 2.37 Å, 1 K at 3.29 Å
O ×4 at 0.9538 0.0901 0.9389; neighbours 1 I at 1.87 Å, 1 V at 1.94 Å, 1 K at 3.18 Å
O ×4 at 0.7603 0.9823 0.1469; neighbours 1 V at 1.59 Å, 2 K at 2.73–3.06 Å
O ×4 at 0.1752 0.1880 0.1464; neighbours 1 U at 1.78 Å, 2 K at 2.76–3.09 Å
O ×4 at 0.9715 0.3514 0.3687; neighbours 1 U at 1.78 Å, 1 K at 2.81 Å
O ×2 at 0.0000 0.5000 0.7695; neighbours 2 K at 3.09 Å
Volume 205.0 Å³ per formula unit, formation energy −2442 kJ/mol

### Ti9Ru18Cu2B8
Space group P4/mbm (No. 127), 74 atoms in the conventional cell
Cell: a = 17.470 Å, c = 2.973 Å
Ti ×4 at 0.3034 0.8034 0.5000; neighbours 10 Ru at 2.65–3.20 Å, 4 B at 2.67–2.84 Å, 3 Ti at 2.97–3.28 Å
Ti ×2 at 0.0000 0.0000 0.5000; neighbours 8 Ru at 2.57 Å, 6 Ti at 2.97–3.36 Å
Ti ×8 at 0.1889 0.0363 0.5000; neighbours 3 B at 2.63–2.89 Å, 10 Ru at 2.78–2.85 Å, 4 Ti at 2.97–3.40 Å
Ti ×4 at 0.3292 0.1708 0.5000; neighbours 8 Ru at 2.55 Å, 5 Ti at 2.97–3.40 Å, 1 Cu at 3.00 Å
Cu ×4 at 0.4507 0.0493 0.5000; neighbours 3 Cu at 2.44–2.97 Å, 2 B at 2.50 Å, 8 Ru at 2.62–2.80 Å, 1 Ti at 3.00 Å
B ×8 at 0.1705 0.8793 0.5000; neighbours 6 Ru at 2.15–2.21 Å, 3 Ti at 2.63–2.76 Å
B ×8 at 0.3370 0.9626 0.5000; neighbours 6 Ru at 2.16–2.20 Å, 1 Cu at 2.50 Å, 2 Ti at 2.84–2.89 Å
Ru ×8 at 0.2549 0.9191 0.0000; neighbours 4 B at 2.20 Å, 6 Ru at 2.64–2.97 Å, 4 Ti at 2.65–2.78 Å
Ru ×4 at 0.4178 0.9178 0.0000; neighbours 4 B at 2.19 Å, 4 Cu at 2.80 Å, 6 Ru at 2.83–2.97 Å, 2 Ti at 3.20 Å
Ru ×8 at 0.3272 0.0518 0.0000; neighbours 2 B at 2.16 Å, 4 Ti at 2.56–2.85 Å, 2 Cu at 2.62 Å, 6 Ru at 2.64–2.99 Å
Ru ×8 at 0.1691 0.7894 0.0000; neighbours 2 B at 2.16 Å, 6 Ti at 2.55–2.79 Å, 6 Ru at 2.72–2.97 Å
Ru ×8 at 0.0984 0.9309 0.0000; neighbours 2 B at 2.15 Å, 6 Ti at 2.57–2.85 Å, 6 Ru at 2.74–2.97 Å
Volume 453.6 Å³ per formula unit, formation energy −1755 kJ/mol
Same arrangement of atoms: Ti9Fe2Ru18B8, Ti9Ru18Ni2B8, Ti9Ru18Co2B8, Ti9Mn2Ru18B8